# Relaxed crystal structures (computed, machine-learned potential, ±1.2 kcal/mol per atom)

MoWTeS3
Space group P3m1 (No. 156), 12 atoms in the conventional cell
Cell: a = 3.230 Å, c = 35.030 Å
Te ×1 at 0.3333 0.6667 0.3389; neighbours 3 Mo at 2.67 Å, 6 Te at 3.23 Å
Te ×1 at 0.3333 0.6667 0.2295; neighbours 3 Mo at 2.67 Å, 6 Te at 3.23 Å
Mo ×1 at 0.3333 0.6667 0.0942; neighbours 6 S at 2.42 Å
Mo ×1 at 0.6667 0.3333 0.2842; neighbours 6 Te at 2.67 Å, 6 Mo at 3.23 Å
W ×1 at 0.3333 0.6667 0.4750; neighbours 6 S at 2.42 Å
W ×1 at 0.6667 0.3333 0.6495; neighbours 6 S at 2.42 Å
S ×1 at 0.3333 0.6667 0.6935; neighbours 3 W at 2.42 Å
S ×1 at 0.6667 0.3333 0.0503; neighbours 3 Mo at 2.42 Å
S ×1 at 0.6667 0.3333 0.4309; neighbours 3 W at 2.42 Å
S ×1 at 0.6667 0.3333 0.1381; neighbours 3 Mo at 2.42 Å
S ×1 at 0.6667 0.3333 0.5191; neighbours 3 W at 2.42 Å
S ×1 at 0.3333 0.6667 0.6054; neighbours 3 W at 2.42 Å
Volume 158.2 Å³ per formula unit, formation energy -96 kcal/mol

---

PtC4NI4
Space group P1 (No. 1), 40 atoms in the conventional cell
Cell: a = 10.412 Å, b = 10.799 Å, c = 10.887 Å, α = 69.84 °, β = 67.48 °, γ = 78.34 °
Pt ×1 at 0.2727 0.2283 0.6174; neighbours 5 I at 2.55–3.21 Å
Pt ×1 at 0.5213 0.7239 0.3326; neighbours 5 I at 2.57–3.25 Å
Pt ×1 at 0.6683 0.1585 0.3933; neighbours 4 I at 2.58–2.65 Å
Pt ×1 at 0.4124 0.6782 0.7390; neighbours 4 I at 2.59–2.63 Å
C ×1 at 0.0343 0.2157 0.2725; neighbours 1 C at 1.25 Å, 1 I at 2.04 Å
C ×1 at 0.5143 0.2716 0.9427; neighbours 2 C at 1.27–1.34 Å
C ×1 at 0.9339 0.8996 0.3302; neighbours 1 C at 1.31 Å, 1 I at 2.07 Å
C ×1 at 0.3543 0.7078 0.0702; neighbours 1 C at 1.22 Å, 1 I at 2.12 Å
C ×1 at 0.3882 0.2764 0.0230; neighbours 1 N at 1.23 Å, 1 C at 1.27 Å
C ×1 at 0.1563 0.2312 0.1880; neighbours 1 C at 1.25 Å, 1 N at 1.27 Å
C ×1 at 0.2607 0.7380 0.1673; neighbours 1 C at 1.22 Å, 1 N at 1.32 Å
C ×1 at 0.0597 0.8414 0.2968; neighbours 1 N at 1.24 Å, 1 C at 1.31 Å
C ×1 at 0.8023 0.9132 0.7682; neighbours 1 N at 1.34 Å, 1 C at 1.40 Å, 1 I at 2.11 Å
C ×1 at 0.8584 0.7412 0.7019; neighbours 1 N at 1.35 Å, 1 C at 1.40 Å, 1 I at 2.09 Å
C ×1 at 0.7710 0.2341 0.8064; neighbours 1 N at 1.29 Å, 1 C at 1.49 Å, 1 I at 2.15 Å
C ×1 at 0.8181 0.4322 0.7507; neighbours 1 C at 1.35 Å, 1 N at 1.42 Å, 1 I at 2.13 Å
C ×1 at 0.7070 0.9174 0.7042; neighbours 2 C at 1.40 Å, 1 I at 2.07 Å
C ×1 at 0.7460 0.8046 0.6576; neighbours 2 C at 1.40 Å, 1 I at 2.07 Å
C ×1 at 0.6406 0.3140 0.8615; neighbours 3 C at 1.34–1.49 Å
C ×1 at 0.6801 0.4506 0.8187; neighbours 2 C at 1.35–1.48 Å, 1 I at 2.48 Å
I ×1 at 0.4300 0.2554 0.3622; neighbours 2 Pt at 2.58–2.59 Å
I ×1 at 0.3044 0.7480 0.5436; neighbours 2 Pt at 2.58–2.60 Å
I ×1 at 0.5492 0.0583 0.6659; neighbours 1 C at 2.07 Å, 2 Pt at 2.65–3.21 Å
I ×1 at 0.6516 0.7551 0.5470; neighbours 1 C at 2.07 Å, 2 Pt at 2.63–3.25 Å
I ×1 at 0.9745 0.5684 0.6628; neighbours 2 C at 2.09–2.13 Å
I ×1 at 0.7883 0.0232 0.9000; neighbours 2 C at 2.11–2.15 Å
I ×1 at 0.1345 0.1948 0.8815; neighbours 1 Pt at 2.61 Å, 1 I at 3.20 Å
I ×1 at 0.7531 0.6991 0.1293; neighbours 1 Pt at 2.62 Å, 1 I at 3.33 Å
I ×1 at 0.3766 0.3863 0.6762; neighbours 1 Pt at 2.55 Å, 2 I at 2.83–3.20 Å
I ×1 at 0.6075 0.4841 0.4365; neighbours 1 Pt at 2.57 Å, 2 I at 2.83–3.33 Å
I ×1 at 0.1283 0.0730 0.6004; neighbours 1 Pt at 2.56 Å
I ×1 at 0.4540 0.9611 0.2019; neighbours 1 Pt at 2.57 Å
I ×1 at 0.7763 0.2594 0.1278; neighbours 1 Pt at 2.58 Å
I ×1 at 0.1671 0.6126 0.9118; neighbours 1 Pt at 2.59 Å
I ×1 at 0.9139 0.0616 0.3989; neighbours 2 C at 2.04–2.07 Å, 1 Pt at 2.58 Å
I ×1 at 0.5108 0.6017 0.9431; neighbours 2 C at 2.12–2.48 Å, 1 Pt at 2.61 Å
N ×1 at 0.2680 0.2833 0.1033; neighbours 2 C at 1.23–1.27 Å
N ×1 at 0.1649 0.7626 0.2799; neighbours 2 C at 1.24–1.32 Å
N ×1 at 0.8940 0.8061 0.7683; neighbours 2 C at 1.34 Å
N ×1 at 0.8774 0.3036 0.7418; neighbours 2 C at 1.29–1.42 Å
Volume 264.5 Å³ per formula unit, formation energy 179 kcal/mol

---

ZnSnP2
Space group I-42d (No. 122), 16 atoms in the conventional cell
Cell: a = 5.635 Å, c = 11.293 Å
Zn ×4 at 0.0000 0.0000 0.5000; neighbours 4 P at 2.38 Å
Sn ×4 at 0.5000 0.5000 0.5000; neighbours 4 P at 2.50 Å
P ×8 at 0.2500 0.2320 0.3750; neighbours 2 Zn at 2.38 Å, 2 Sn at 2.50 Å
Volume 89.6 Å³ per formula unit, formation energy -24 kcal/mol